Crystal structure (calculated, machine-learned potential, ±0.03 eV per atom)

### ZnB4O7
Space group Cmcm (No. 63), 48 atoms in the conventional cell
Cell: a = 10.777 Å, b = 6.458 Å, c = 5.144 Å
Zn ×4 at 0.5000 0.7667 0.7500; neighbours 5 O at 2.01–2.04 Å
B ×8 at 0.7028 0.5000 0.5000; neighbours 4 O at 1.44–1.54 Å
B ×8 at 0.3824 0.8079 0.2500; neighbours 4 O at 1.43–1.55 Å
O ×4 at 0.5000 0.9219 0.2500; neighbours 2 B at 1.47 Å, 1 Zn at 2.01 Å
O ×16 at 0.6280 0.3168 0.9786; neighbours 2 B at 1.43 Å, 1 Zn at 2.04 Å
O ×8 at 0.2199 0.4765 0.2500; neighbours 3 B at 1.54 Å
Volume 89.5 Å³ per formula unit, formation energy -31.07 eV per formula unit